# Crystal structures of Gd3RuO7 (computed, ±1.7 kcal/mol)

A) Pna2_1, 140.8 Å³ per formula unit, energy above the lowest 0.0 kcal/mol; a = 14.551 Å, b = 7.322 Å, c = 10.574 Å
   Gd: 7 to 8 O at 2.21–2.77 Å
   Ru: 6 O at 1.90–1.99 Å
   O: 0 to 2 Ru at 1.90–1.99 Å, 2 to 4 Gd at 2.21–2.77 Å

B) Cmcm, 140.9 Å³ per formula unit, energy above the lowest 1.6 kcal/mol; a = 10.576 Å, b = 7.221 Å, c = 7.380 Å
   Gd: 7 to 8 O at 2.22–2.63 Å
   Ru: 6 O at 1.95 Å
   O: 0 to 2 Ru at 1.95 Å, 2 to 4 Gd at 2.22–2.63 Å

# Crystal structures of LiGdS2 (±0.6 kcal/mol)

a) R-3m, 81.5 Å³ per formula unit, relative energy 0.0 kcal/mol; a = 3.922 Å, c = 18.343 Å
   Li (0.000, 0.000, 0.500): 6 S at 2.72 Å
   Gd (0.667, 0.333, 0.333): 6 S at 2.75 Å
   S (0.667, 0.333, 0.582): 3 Li at 2.72 Å, 3 Gd at 2.75 Å
b) P4/mmm, 82.0 Å³ per formula unit, relative energy 6.9 kcal/mol; a = 3.922 Å, c = 5.331 Å
   Li (0.500, 0.500, 0.000): 6 S at 2.67–2.77 Å
   Gd (0.000, 0.000, 0.500): 6 S at 2.67–2.77 Å
   S (0.500, 0.500, 0.500): 2 Li at 2.67 Å, 4 Gd at 2.77 Å
   S (0.000, 0.000, 0.000): 2 Gd at 2.67 Å, 4 Li at 2.77 Å

# Gd sulfides (±0.7 kcal/mol per atom of the compound)

compound	S per Gd	formation energy per Gd (kcal/mol)	formation energy per S (kcal/mol)
GdS	1.00	-106	-106
Gd3S4	1.33	-127	-96
Gd2S3	1.50	-138	-92
GdS2	2.00	-140	-70

3 GdS + S → Gd3S4: -65 ± 6 kcal/mol, or -65 per S
2 Gd3S4 + S -> 3 Gd2S3: -64 ± 12 kcal/mol, or -64 per S

# Mixtures of solids and their lowest-energy products at 0 K

Gd2S3 + Cs2S ⟶ 2 CsGdS2   −1.30 ± 0.18 eV
CdSe + Hg: no products of lower energy found
AcBr3 + NdBr3: no products of lower energy found
Ir2S3 + 2 Er ⟶ 2 Ir + Er2S3   −9.72 ± 0.2 eV
ZrI4 + HfI4: no products of lower energy found
AsCl3 + NbCl5: no products of lower energy found
PtCl2 + Be ⟶ Pt + BeCl2   −3.82 ± 0.08 eV
K2Te + Ce2Te3: no products of lower energy found
12 PbO2 + 7 Rh ⟶ 9 PbO + Pb3Rh7O15   −10.42 ± 0.8 eV
Y2O3 + Er: no products of lower energy found